Relaxed crystal structures (computed, from a machine-learned potential, ±5 kJ/mol per atom)

### Ba6SrI14
Space group Pc (No. 7), 42 atoms in the conventional cell
Cell: a = 13.644 Å, b = 8.905 Å, c = 17.841 Å, β = 122.80 °
Ba ×2; neighbours 8 I at 3.40–3.70 Å
Ba ×2; neighbours 8 I at 3.39–4.41 Å
Ba ×2; neighbours 8 I at 3.44–3.84 Å
Ba ×2; neighbours 8 I at 3.38–3.78 Å
Ba ×2; neighbours 8 I at 3.36–3.65 Å
Ba ×2; neighbours 8 I at 3.40–3.55 Å
Sr ×2; neighbours 7 I at 3.23–3.53 Å
I ×2; neighbours 1 Sr at 3.34 Å, 3 Ba at 3.51–4.41 Å
I ×2; neighbours 1 Sr at 3.28 Å, 3 Ba at 3.54–3.70 Å
I ×2; neighbours 3 Ba at 3.40–3.54 Å
I ×2; neighbours 3 Ba at 3.38–3.70 Å
I ×2; neighbours 3 Ba at 3.42–3.61 Å
I ×2; neighbours 3 Ba at 3.39–3.57 Å
I ×2; neighbours 4 Ba at 3.47–3.78 Å, 1 Sr at 3.48 Å
I ×2; neighbours 4 Ba at 3.40–3.50 Å
I ×2; neighbours 1 Sr at 3.46 Å, 3 Ba at 3.52–3.66 Å
I ×2; neighbours 1 Sr at 3.23 Å, 3 Ba at 3.53–3.84 Å
I ×2; neighbours 1 Sr at 3.28 Å, 4 Ba at 3.36–3.80 Å
I ×2; neighbours 4 Ba at 3.40–3.59 Å
I ×2; neighbours 4 Ba at 3.39–3.61 Å
I ×2; neighbours 4 Ba at 3.43–3.63 Å, 1 Sr at 3.53 Å
Volume 911.0 Å³ per formula unit, formation energy -4044 kJ/mol

---

### KH3C2O4
Space group Pbca (No. 61), 80 atoms in the conventional cell
Cell: a = 7.169 Å, b = 7.255 Å, c = 17.893 Å
K ×8; neighbours 9 O at 2.75–3.51 Å
H ×8; neighbours 1 O at 1.05 Å
H ×8; neighbours 1 C at 1.10 Å
H ×8; neighbours 1 C at 1.10 Å
C ×8; neighbours 1 H at 1.10 Å, 2 O at 1.22–1.30 Å
C ×8; neighbours 1 H at 1.10 Å, 2 O at 1.25–1.27 Å
O ×8; neighbours 1 C at 1.22 Å, 3 K at 2.75–2.90 Å
O ×8; neighbours 1 H at 1.05 Å, 1 C at 1.30 Å, 1 K at 3.51 Å
O ×8; neighbours 1 C at 1.25 Å, 4 K at 2.77–2.92 Å
O ×8; neighbours 1 C at 1.27 Å, 1 K at 2.77 Å
Volume 116.3 Å³ per formula unit, formation energy -1181 kJ/mol

* * *

Relaxed crystal structures (±0.05 eV per atom)

K2FeP2O7
Space group P-42_1m (No. 113), 24 atoms in the conventional cell
Cell: a = 8.072 Å, c = 5.461 Å
K ×4 at 0.8345 0.6655 0.9903
Fe ×2 at 0.0000 0.0000 0.5000
P ×4 at 0.8667 0.3667 0.4596
O ×2 at 0.0000 0.5000 0.3607
O ×4 at 0.8644 0.3644 0.7325
O ×8 at 0.7936 0.9240 0.6638
Volume 177.9 Å³ per formula unit, formation energy -29.40 eV per formula unit

Ag2SnO3
Space group P2_12_12_1 (No. 19), 144 atoms in the conventional cell
Cell: a = 5.600 Å, b = 12.629 Å, c = 29.052 Å
Ag ×4 at 0.5030 0.0835 0.8620
Ag ×4 at 0.6788 0.2268 0.2461
Ag ×4 at 0.5053 0.4112 0.3054
Ag ×4 at 0.1446 0.2274 0.3055
Ag ×4 at 0.6666 0.2439 0.0299
Ag ×4 at 0.1775 0.2273 0.1983
Ag ×4 at 0.1836 0.2342 0.4138
Ag ×4 at 0.6458 0.2304 0.1380
Ag ×4 at 0.6714 0.2665 0.9212
Ag ×4 at 0.8221 0.7701 0.8645
Ag ×4 at 0.4959 0.5589 0.9720
Ag ×4 at 0.1604 0.2555 0.5298
Sn ×4 at 0.9991 0.0124 0.9173
Sn ×4 at 0.9955 0.9866 0.1397
Sn ×4 at 0.5041 0.4907 0.4158
Sn ×4 at 0.9968 0.5153 0.6940
Sn ×4 at 0.4965 0.0064 0.9729
Sn ×4 at 0.4963 0.5178 0.7494
O ×4 at 0.3759 0.5810 0.4691
O ×4 at 0.1899 0.0725 0.4224
O ×4 at 0.1284 0.4320 0.6394
O ×4 at 0.1820 0.4348 0.7438
O ×4 at 0.8201 0.9315 0.6351
O ×4 at 0.8190 0.5656 0.2001
O ×4 at 0.6975 0.1030 0.9307
O ×4 at 0.7926 0.6064 0.8736
O ×4 at 0.7064 0.1096 0.7948
O ×4 at 0.7980 0.9169 0.9597
O ×4 at 0.7958 0.6102 0.7373
O ×4 at 0.3197 0.9277 0.5913
O ×4 at 0.8724 0.5659 0.3044
O ×4 at 0.5997 0.1094 0.6944
O ×4 at 0.2054 0.3969 0.4057
O ×4 at 0.6009 0.4059 0.4741
O ×4 at 0.8125 0.5927 0.5323
O ×4 at 0.9019 0.6071 0.6373
Volume 85.6 Å³ per formula unit, formation energy -6.36 eV per formula unit

Tm2PdCu
Space group Fm-3m (No. 225), 16 atoms in the conventional cell
Cell: a = 6.829 Å
Tm ×8 at 0.7500 0.7500 0.2500
Cu ×4 at 0.0000 0.0000 0.0000
Pd ×4 at 0.5000 0.0000 0.0000
Volume 79.6 Å³ per formula unit, formation energy -2.41 eV per formula unit